Crystal structures (computed, from a machine-learned potential, ±0.03 eV per atom)

### Pr2Mn2Se2O3
Space group I4/mmm (No. 139), 18 atoms in the conventional cell
Cell: a = 4.082 Å, c = 18.514 Å
Pr ×4 at 0.5000 0.5000 0.8124; neighbours 4 O at 2.35 Å, 5 Se at 3.29–3.88 Å
Mn ×4 at 0.0000 0.5000 0.0000; neighbours 2 O at 2.04 Å, 4 Se at 2.79 Å
Se ×4 at 0.0000 0.0000 0.8974; neighbours 4 Mn at 2.79 Å, 5 Pr at 3.29–3.88 Å
O ×4 at 0.0000 0.5000 0.7500; neighbours 4 Pr at 2.35 Å
O ×2 at 0.0000 0.0000 0.5000; neighbours 4 Mn at 2.04 Å
Volume 154.3 Å³ per formula unit, formation energy −22.80 eV per formula unit
Same arrangement of atoms: La2Mn2Se2O3, Nd2Fe2Se2O3, Ce2Fe2Se2O3, Sm2Fe2Se2O3

### Sr4PrMn5O15
Space group C2/m (No. 12), 50 atoms in the conventional cell
Cell: a = 16.128 Å, b = 5.377 Å, c = 6.581 Å, β = 105.79 °
Sr ×4 at 0.3997 0.5000 0.5985; neighbours 12 O at 2.68–2.74 Å
Sr ×4 at 0.2998 0.0000 0.2004; neighbours 12 O at 2.65–2.77 Å
Pr ×2 at 0.0000 0.5000 0.0000; neighbours 12 O at 2.61–2.69 Å
Mn ×2 at 0.5000 0.0000 0.5000; neighbours 6 O at 1.89 Å
Mn ×4 at 0.2005 0.5000 0.3016; neighbours 6 O at 1.89–1.91 Å
Mn ×4 at 0.1006 0.0000 0.9006; neighbours 6 O at 1.89–1.91 Å
O ×8 at 0.4515 0.7546 0.2938; neighbours 2 Mn at 1.90 Å, 1 Pr at 2.63 Å, 3 Sr at 2.69–2.74 Å
O ×8 at 0.1450 0.2553 0.0987; neighbours 2 Mn at 1.89–1.91 Å, 1 Pr at 2.61 Å, 3 Sr at 2.68–2.77 Å
O ×4 at 0.2500 0.7500 0.5000; neighbours 2 Mn at 1.89 Å, 4 Sr at 2.68 Å
O ×4 at 0.0981 0.5000 0.3944; neighbours 2 Mn at 1.89–1.91 Å, 1 Pr at 2.65 Å, 3 Sr at 2.69–2.73 Å
O ×4 at 0.2990 0.5000 0.1948; neighbours 2 Mn at 1.89 Å, 4 Sr at 2.65–2.71 Å
O ×2 at 0.0000 0.0000 0.0000; neighbours 2 Mn at 1.91 Å, 2 Pr at 2.69 Å, 2 Sr at 2.70 Å
Volume 274.6 Å³ per formula unit, formation energy −66.06 eV per formula unit

### SrTbPrMnO6
Space group F-43m (No. 216), 40 atoms in the conventional cell
Cell: a = 8.041 Å
Sr ×4 at 0.5000 0.5000 0.5000; neighbours 12 O at 2.85 Å
Tb ×4 at 0.7500 0.7500 0.7500; neighbours 6 O at 2.15 Å
Pr ×4 at 0.5000 0.5000 0.0000; neighbours 12 O at 2.85 Å
Mn ×4 at 0.2500 0.2500 0.2500; neighbours 6 O at 1.87 Å
O ×24 at 0.4824 0.7500 0.7500; neighbours 1 Mn at 1.87 Å, 1 Tb at 2.15 Å, 2 Sr at 2.85 Å, 2 Pr at 2.85 Å
Volume 130.0 Å³ per formula unit, formation energy −30.23 eV per formula unit
Same arrangement of atoms: BaSrDySbO6, NaEuNbSbO6, SrEuCrNbO6, BaCrInWO6